Lowest-energy products of mixtures of solids, 0 K (computed)

IrF3 + PrF3: no products of lower energy found
LuCl3 + Bi: no products of lower energy found
YI3 + TmI3: no products of lower energy found


SiTe2 + Nd2Te3 = Si + Nd2Te5   -14 ± 7 kcal/mol
6 AgF + Ru = 3 Ag2F + RuF3   -13 ± 6 kcal/mol
Co2S3 + PtS2 = 2 CoS2 + PtS   -3 ± 4 kcal/mol
Al2Te3 + 3 Cs2Te = 2 Cs3AlTe3   -61 ± 10 kcal/mol


2 Rb2Te + SiTe2 → Si + 4 RbTe
Formation energies (kJ/mol): Rb2Te −340; SiTe2 7; Si 0; RbTe −195.
ΔE = 1×(0) + 4×(−195) − 2×(−340) − 1×(7) = −107 ± 30 kJ/mol

TbCl3 + Al: no products of lower energy found

7 Hg2I2 + 6 Ta → 14 Hg + 2 Ta3I7
Formation energies (kJ/mol): Hg2I2 −115; Ta 0; Hg 0; Ta3I7 −539.
ΔE = 14×(0) + 2×(−539) − 7×(−115) − 6×(0) = −273 ± 60 kJ/mol

TiTe2 + 4 Li → Ti + 2 Li2Te
Formation energies (kJ/mol): TiTe2 −232; Li 0; Ti 0; Li2Te −348.
ΔE = 1×(0) + 2×(−348) − 1×(−232) − 4×(0) = −464 ± 30 kJ/mol

NiO + 2 B2O3 → NiB4O7
Formation energies (kJ/mol): NiO −237; B2O3 −1295; NiB4O7 −2869.
ΔE = 1×(−2869) − 1×(−237) − 2×(−1295) = −42 ± 19 kJ/mol

WCl4 + 4 Cs → W + 4 CsCl
Formation energies (kJ/mol): WCl4 −467; Cs 0; W 0; CsCl −444.
ΔE = 1×(0) + 4×(−444) − 1×(−467) − 4×(0) = −1309 ± 17 kJ/mol

UF6 + CoF3: no products of lower energy found

NiTe + SrTe: no products of lower energy found

9 CeF4 + 12 Eu → 5 Ce + 4 CeF3 + 12 EuF2
Formation energies (kJ/mol): CeF4 −1904.7; Eu 0.0; Ce 0.0; CeF3 −1710.1; EuF2 −1205.4.
ΔE = 5×(0.0) + 4×(−1710.1) + 12×(−1205.4) − 9×(−1904.7) − 12×(0.0) ≈ −4163 ± 80 kJ/mol

ThCl4 + Bi: no products of lower energy found


NiTe + Sc2Te3: no products of lower energy found
PdF2 + TbF3: no products of lower energy found


ZnSe + Cd: no products of lower energy found
15 UCl6 + 30 Ho ⟶ 7 U + 6 Ho5Cl11 + 8 UCl3   −135.27 ± 0.8 eV
3 RuTe2 + 4 Pr ⟶ 3 Ru + 2 Pr2Te3   −13.28 ± 0.5 eV
AlCl3 + Tc: no products of lower energy found
Al2Se3 + CeSe2: no products of lower energy found
GdCl3 + Pb: no products of lower energy found
2 LuI3 + 3 Eu ⟶ 2 Lu + 3 EuI2   −5.78 ± 0.2 eV
MnI2 + BiI3: no products of lower energy found


TlBr3 + CuBr2: no products of lower energy found
CeO2 + ThO2: no products of lower energy found
OsBr4 + TlBr3: no products of lower energy found
NiBr2 + Hg2Br2: no products of lower energy found